Crystal structure (computed, ±0.05 eV per atom)

### V9Au2Al
Space group Pmmm (No. 47), 24 atoms in the conventional cell
Cell: a = 4.841 Å, b = 4.848 Å, c = 14.523 Å
Al ×2 at 0.5000 0.5000 0.3344; neighbours 12 V at 2.67–2.71 Å
V ×2 at 0.0000 0.5000 0.4174; neighbours 10 V at 2.40–2.98 Å, 2 Al at 2.70 Å, 2 Au at 2.70 Å
V ×2 at 0.0000 0.5000 0.7498; neighbours 10 V at 2.43–2.98 Å, 2 Au at 2.71 Å, 2 Al at 2.71 Å
V ×2 at 0.0000 0.5000 0.0812; neighbours 10 V at 2.36–3.00 Å, 4 Au at 2.69–2.72 Å
V ×4 at 0.5000 0.2513 0.1703; neighbours 10 V at 2.41–3.01 Å, 1 Al at 2.67 Å, 3 Au at 2.71–2.75 Å
V ×2 at 0.5000 0.2524 0.5000; neighbours 10 V at 2.40–2.96 Å, 2 Al at 2.69 Å, 2 Au at 2.71 Å
V ×4 at 0.7452 0.0000 0.3335; neighbours 10 V at 2.37–2.98 Å, 2 Al at 2.70 Å, 2 Au at 2.71 Å
V ×2 at 0.7514 0.0000 0.0000; neighbours 10 V at 2.41–3.01 Å, 4 Au at 2.70 Å
Au ×1 at 0.5000 0.5000 0.0000; neighbours 12 V at 2.69–2.75 Å
Au ×2 at 0.0000 0.0000 0.1665; neighbours 12 V at 2.70–2.72 Å
Au ×1 at 0.0000 0.0000 0.5000; neighbours 12 V at 2.70 Å
Volume 170.4 Å³ per formula unit, formation energy -1.71 eV per formula unit

* * *

Crystal structures (±5 kJ/mol per atom)

### Mg2Si3
Space group P2_1/m (No. 11), 10 atoms in the conventional cell
Cell: a = 7.523 Å, b = 3.414 Å, c = 7.526 Å, β = 113.58 °
Mg ×2; neighbours 7 Si at 2.72–2.89 Å, 6 Mg at 3.31–3.41 Å
Mg ×2; neighbours 6 Si at 2.67–2.86 Å, 6 Mg at 3.18–3.41 Å
Si ×2; neighbours 5 Si at 2.35–2.62 Å, 2 Mg at 2.72–2.88 Å
Si ×2; neighbours 1 Si at 2.35 Å, 6 Mg at 2.67–2.74 Å
Si ×2; neighbours 2 Si at 2.62 Å, 5 Mg at 2.79–2.89 Å
Volume 88.6 Å³ per formula unit, formation energy 51 kJ/mol

### ThBr4
Space group I4_1/amd (No. 141), 20 atoms in the conventional cell
Cell: a = 8.918 Å, c = 7.915 Å
Th ×4; neighbours 8 Br at 2.87–3.07 Å
Br ×16; neighbours 2 Th at 2.87–3.07 Å
Volume 157.4 Å³ per formula unit, formation energy −938 kJ/mol
Same arrangement of atoms: ThCl4, UCl4, PaCl4, NpCl4

### NaCa3AlFe3Si8O24
Space group P2/c (No. 13), 80 atoms in the conventional cell
Cell: a = 5.251 Å, b = 17.756 Å, c = 9.638 Å, β = 105.55 °
Na ×2; neighbours 8 O at 2.34–2.65 Å
Ca ×2; neighbours 8 O at 2.34–2.75 Å
Ca ×2; neighbours 8 O at 2.32–2.77 Å
Ca ×2; neighbours 8 O at 2.31–2.76 Å
Al ×2; neighbours 6 O at 1.86–1.98 Å
Fe ×2; neighbours 6 O at 2.07–2.14 Å
Fe ×2; neighbours 6 O at 2.08–2.14 Å
Fe ×2; neighbours 6 O at 2.09–2.15 Å
Si ×4; neighbours 4 O at 1.58–1.68 Å
Si ×4; neighbours 4 O at 1.58–1.68 Å
Si ×4; neighbours 4 O at 1.59–1.66 Å
Si ×4; neighbours 4 O at 1.59–1.66 Å
O ×4; neighbours 2 Si at 1.65–1.66 Å, 1 Na at 2.52 Å, 1 Ca at 2.75 Å
O ×4; neighbours 2 Si at 1.66–1.68 Å, 2 Ca at 2.56–2.77 Å
O ×4; neighbours 1 Si at 1.58 Å, 1 Fe at 2.07 Å, 1 Ca at 2.31 Å
O ×4; neighbours 2 Si at 1.66–1.68 Å, 2 Ca at 2.57–2.76 Å
O ×4; neighbours 1 Si at 1.60 Å, 2 Fe at 2.10–2.14 Å, 1 Ca at 2.34 Å
O ×4; neighbours 1 Si at 1.58 Å, 1 Fe at 2.08 Å, 1 Ca at 2.32 Å
O ×4; neighbours 2 Si at 1.66 Å, 1 Ca at 2.50 Å, 1 Na at 2.65 Å
O ×4; neighbours 1 Si at 1.59 Å, 2 Fe at 2.10–2.15 Å, 1 Ca at 2.34 Å
O ×4; neighbours 1 Si at 1.59 Å, 1 Fe at 2.09 Å, 1 Ca at 2.38 Å
O ×4; neighbours 1 Si at 1.62 Å, 1 Al at 1.98 Å, 1 Fe at 2.13 Å, 1 Ca at 2.39 Å
O ×4; neighbours 1 Si at 1.59 Å, 1 Al at 1.86 Å, 1 Na at 2.36 Å
O ×4; neighbours 1 Si at 1.62 Å, 1 Al at 1.94 Å, 1 Fe at 2.14 Å, 1 Na at 2.34 Å
Volume 432.9 Å³ per formula unit, formation energy −11648 kJ/mol